Crystal structures (calculated, machine-learned potential, ±0.07 eV/atom)

UB4H16
Space group P4_32_12 (No. 96), 84 atoms in the conventional cell
Cell: a = 7.316 Å, c = 13.127 Å
U ×4 at 0.5679 0.5679 0.5000; neighbours 14 H at 2.25–2.44 Å, 6 B at 2.48–2.84 Å
B ×8 at 0.8396 0.7086 0.6272; neighbours 4 H at 1.22 Å, 2 U at 2.79–2.84 Å
B ×8 at 0.5768 0.2831 0.6025; neighbours 4 H at 1.19–1.24 Å, 1 U at 2.48 Å
H ×8 at 0.3553 0.0826 0.3995; neighbours 1 B at 1.19 Å
H ×8 at 0.2287 0.9935 0.2701; neighbours 1 B at 1.24 Å, 1 U at 2.25 Å
H ×8 at 0.1535 0.2288 0.3295; neighbours 1 B at 1.24 Å, 1 U at 2.26 Å
H ×8 at 0.8753 0.8493 0.3777; neighbours 1 B at 1.22 Å, 1 U at 2.35 Å
H ×8 at 0.6423 0.9491 0.3135; neighbours 1 B at 1.22 Å, 1 U at 2.44 Å
H ×8 at 0.6480 0.8723 0.4580; neighbours 1 B at 1.23 Å, 1 U at 2.37 Å
H ×8 at 0.6689 0.6843 0.3443; neighbours 1 B at 1.23 Å, 1 U at 2.33 Å
H ×8 at 0.4993 0.5884 0.1467; neighbours 1 B at 1.24 Å, 1 U at 2.29 Å
Volume 175.6 Å³ per formula unit, formation energy -0.173 eV/atom

---

U3Cu4Si4
Space group Immm (No. 71), 22 atoms in the conventional cell
Cell: a = 3.957 Å, b = 4.007 Å, c = 23.708 Å
U ×4 at 0.5000 0.0000 0.8524; neighbours 7 Si at 3.02–3.77 Å, 8 Cu at 3.07–3.15 Å, 6 U at 3.96–4.03 Å
U ×2 at 0.5000 0.5000 0.0000; neighbours 4 Cu at 3.02 Å, 8 Si at 3.05 Å, 8 U at 3.96–4.03 Å
Cu ×4 at 0.0000 0.0000 0.7500; neighbours 4 Si at 2.39–2.41 Å, 4 Cu at 2.82 Å, 4 U at 3.13–3.15 Å
Cu ×4 at 0.5000 0.0000 0.5963; neighbours 3 Si at 2.29 Å, 6 U at 3.02–3.07 Å
Si ×4 at 0.0000 0.0000 0.9505; neighbours 2 Cu at 2.29 Å, 1 Si at 2.35 Å, 6 U at 3.05 Å
Si ×4 at 0.5000 0.0000 0.6933; neighbours 5 Cu at 2.30–2.41 Å, 5 U at 3.02–3.77 Å
Volume 187.9 Å³ per formula unit, formation energy -0.403 eV/atom

---

Er7FeI12
Space group R-3 (No. 148), 60 atoms in the conventional cell
Cell: a = 15.146 Å, c = 10.518 Å
Er ×18 at 0.1135 0.9565 0.8615; neighbours 5 I at 3.05–3.29 Å
Er ×3 at 0.0000 0.0000 0.5000; neighbours 6 I at 3.00 Å
Fe ×3 at 0.6667 0.3333 0.3333
I ×18 at 0.9487 0.8173 0.6618; neighbours 3 Er at 3.00–3.13 Å
I ×18 at 0.6500 0.7464 0.6727; neighbours 3 Er at 3.05–3.29 Å
Volume 696.5 Å³ per formula unit, formation energy -1.341 eV/atom
Same arrangement of atoms: Tb7FeI12, Tb7RhI12, NiTb7I12, Tb7RhBr12

---

LuCuTe2
Space group P-3m1 (No. 164), 4 atoms in the conventional cell
Cell: a = 4.165 Å, c = 6.627 Å
Lu ×1 at 0.0000 0.0000 0.0000; neighbours 6 Te at 3.00 Å, 2 Cu at 3.31 Å, 6 Lu at 4.16 Å
Cu ×1 at 0.0000 0.0000 0.5000; neighbours 6 Te at 2.85 Å, 2 Lu at 3.31 Å
Te ×2 at 0.3333 0.6667 0.2699; neighbours 3 Cu at 2.85 Å, 3 Lu at 3.00 Å
Volume 99.6 Å³ per formula unit, formation energy -0.986 eV/atom
Same arrangement of atoms: TmAgTe2, TiCrAs2, TmCuTe2

---

MoAlGe
Space group P3_212 (No. 153), 9 atoms in the conventional cell
Cell: a = 4.811 Å, c = 6.667 Å
Al ×3 at 0.3322 0.1661 0.0000; neighbours 5 Ge at 2.61–2.80 Å, 5 Mo at 2.63–2.81 Å
Ge ×3 at 0.6742 0.8371 0.0000; neighbours 5 Al at 2.61–2.80 Å, 5 Mo at 2.62–2.78 Å
Mo ×3 at 0.0060 0.5030 0.0000; neighbours 5 Ge at 2.62–2.78 Å, 5 Al at 2.63–2.81 Å, 4 Mo at 3.24–3.31 Å
Volume 44.5 Å³ per formula unit, formation energy -0.309 eV/atom

---

CuNSO3
Space group P-1 (No. 2), 12 atoms in the conventional cell
Cell: a = 4.561 Å, b = 5.167 Å, c = 8.617 Å, α = 99.01 °, β = 99.15 °, γ = 105.91 °
Cu ×2 at 0.8402 0.6070 0.3658; neighbours 3 O at 1.89–2.03 Å
S ×2 at 0.7750 0.7797 0.6175; neighbours 3 O at 1.49–1.51 Å
N ×2 at 0.5606 0.5131 0.0623; neighbours 1 N at 1.10 Å
O ×2 at 0.0574 0.9280 0.3033; neighbours 1 S at 1.49 Å, 1 Cu at 1.89 Å
O ×2 at 0.1221 0.4015 0.2817; neighbours 1 S at 1.49 Å, 1 Cu at 2.03 Å
O ×2 at 0.5643 0.2586 0.3785; neighbours 1 S at 1.51 Å, 1 Cu at 1.92 Å
Volume 94.2 Å³ per formula unit, formation energy -0.848 eV/atom

---

Crystal structure (±3 kJ/mol per atom)

SrLaFeVO6
Space group P1 (No. 1), 20 atoms in the conventional cell
Cell: a = 5.457 Å, b = 5.489 Å, c = 9.457 Å, α = 73.88 °, β = 73.35 °, γ = 60.67 °
Sr ×1 at 0.6215 0.6244 0.1251; neighbours 12 O at 2.49–3.04 Å
Sr ×1 at 0.1312 0.1214 0.6247; neighbours 12 O at 2.50–3.03 Å
La ×1 at 0.8712 0.8815 0.3732; neighbours 12 O at 2.43–3.10 Å
La ×1 at 0.3648 0.3792 0.8777; neighbours 12 O at 2.45–3.09 Å
V ×1 at 0.7524 0.7463 0.7490; neighbours 6 O at 1.83–1.97 Å
V ×1 at 0.2476 0.2511 0.2497; neighbours 6 O at 1.85–1.97 Å
Fe ×1 at 0.0017 0.9980 0.9986; neighbours 6 O at 1.95–2.05 Å
Fe ×1 at 0.4966 0.5015 0.5005; neighbours 6 O at 1.95–2.06 Å
O ×1 at 0.3114 0.4441 0.3717; neighbours 1 Fe at 1.96 Å, 1 V at 1.96 Å, 2 La at 2.43–3.10 Å, 2 Sr at 2.72–2.80 Å
O ×1 at 0.8001 0.9302 0.8735; neighbours 1 V at 1.89 Å, 1 Fe at 2.03 Å, 2 La at 2.45–3.09 Å, 2 Sr at 2.74–2.82 Å
O ×1 at 0.4026 0.8926 0.3887; neighbours 1 V at 1.97 Å, 1 Fe at 1.99 Å, 2 La at 2.49–2.98 Å, 2 Sr at 2.57–2.90 Å
O ×1 at 0.8875 0.3902 0.8871; neighbours 1 V at 1.95 Å, 1 Fe at 1.98 Å, 2 La at 2.55–2.91 Å, 2 Sr at 2.59–2.88 Å
O ×1 at 0.8803 0.3516 0.3590; neighbours 1 V at 1.85 Å, 1 Fe at 2.04 Å, 2 La at 2.57–2.92 Å, 2 Sr at 2.65–2.88 Å
O ×1 at 0.3614 0.8498 0.8582; neighbours 1 V at 1.95 Å, 1 Fe at 1.95 Å, 2 La at 2.53–2.97 Å, 2 Sr at 2.57–2.92 Å
O ×1 at 0.1683 0.0717 0.1301; neighbours 1 V at 1.94 Å, 1 Fe at 1.96 Å, 2 Sr at 2.49–3.04 Å, 2 La at 2.68–2.79 Å
O ×1 at 0.6914 0.5854 0.6250; neighbours 1 V at 1.83 Å, 1 Fe at 2.06 Å, 2 Sr at 2.50–3.03 Å, 2 La at 2.71–2.86 Å
O ×1 at 0.1097 0.6025 0.1081; neighbours 1 V at 1.95 Å, 1 Fe at 1.99 Å, 2 La at 2.50–2.94 Å, 2 Sr at 2.57–2.90 Å
O ×1 at 0.6310 0.1051 0.6066; neighbours 1 V at 1.97 Å, 1 Fe at 1.98 Å, 2 La at 2.52–2.97 Å, 2 Sr at 2.64–2.83 Å
O ×1 at 0.6204 0.1410 0.1438; neighbours 1 V at 1.86 Å, 1 Fe at 2.05 Å, 2 La at 2.59–2.90 Å, 2 Sr at 2.61–2.89 Å
O ×1 at 0.1490 0.6326 0.6497; neighbours 1 V at 1.95 Å, 1 Fe at 1.95 Å, 2 La at 2.48–3.04 Å, 2 Sr at 2.58–2.93 Å
Volume 116.7 Å³ per formula unit, formation energy -2798 kJ/mol